## Crystal structures (computed, ±0.05 eV per atom)

Ge
Space group Fm-3m (No. 225), 4 atoms in the conventional cell
Cell: a = 4.208 Å
Ge ×4
Volume 18.6 Å³ per formula unit, formation energy 0.44 eV per formula unit
Same arrangement of atoms: Si, Ar

---

Ge
Space group Fd-3m (No. 227), 8 atoms in the conventional cell
Cell: a = 5.646 Å
Ge ×8; neighbours 4 Ge at 2.44 Å
Volume 22.5 Å³ per formula unit, formation energy 0.00 eV per formula unit
Same arrangement of atoms: Si, Sn, Pb

---

Ge
Space group R-3 (No. 148), 24 atoms in the conventional cell
Cell: a = 9.817 Å, c = 5.844 Å
Ge ×6; neighbours 4 Ge at 2.47–2.51 Å
Ge ×18; neighbours 4 Ge at 2.46–2.48 Å
Volume 20.3 Å³ per formula unit, formation energy 0.15 eV per formula unit
Same arrangement of atoms: Si

---

GeH4
Space group P1 (No. 1), 5 atoms in the conventional cell
Cell: a = 2.811 Å, b = 3.921 Å, c = 6.110 Å, α = 89.87 °, β = 89.45 °, γ = 89.51 °
Ge ×1; neighbours 3 H at 1.59–1.80 Å, 2 Ge at 2.81 Å
H ×1
H ×1
H ×1; neighbours 1 Ge at 1.59 Å
H ×1; neighbours 2 Ge at 1.80 Å
Volume 67.3 Å³ per formula unit, formation energy 1.90 eV per formula unit

---

GeH4
Space group P-1 (No. 2), 20 atoms in the conventional cell
Cell: a = 4.702 Å, b = 7.691 Å, c = 7.781 Å, α = 73.31 °, β = 89.97 °, γ = 89.85 °
Ge ×2; neighbours 4 H at 1.52 Å
Ge ×2; neighbours 4 H at 1.52 Å
H ×2; neighbours 1 Ge at 1.52 Å
H ×2; neighbours 1 Ge at 1.52 Å
H ×2; neighbours 1 Ge at 1.52 Å
H ×2; neighbours 1 Ge at 1.52 Å
H ×2; neighbours 1 Ge at 1.52 Å
H ×2; neighbours 1 Ge at 1.52 Å
H ×2; neighbours 1 Ge at 1.52 Å
H ×2; neighbours 1 Ge at 1.52 Å
Volume 67.4 Å³ per formula unit, formation energy 0.60 eV per formula unit

---

Ge3H
Space group Fm-3m (No. 225), 16 atoms in the conventional cell
Cell: a = 6.243 Å
Ge ×8; neighbours 4 Ge at 2.70 Å
Ge ×4; neighbours 8 Ge at 2.70 Å
H ×4
Volume 60.8 Å³ per formula unit, formation energy 2.66 eV per formula unit
Same arrangement of atoms: Ge3F, Si3F, SiBi3

---

GeH4
Space group P2_12_12_1 (No. 19), 20 atoms in the conventional cell
Cell: a = 4.497 Å, b = 7.336 Å, c = 8.044 Å
Ge ×4; neighbours 4 H at 1.52 Å
H ×4; neighbours 1 Ge at 1.52 Å
H ×4; neighbours 1 Ge at 1.52 Å
H ×4; neighbours 1 Ge at 1.52 Å
H ×4; neighbours 1 Ge at 1.52 Å
Volume 66.3 Å³ per formula unit, formation energy 0.59 eV per formula unit

---

GeH4
Space group P1 (No. 1), 10 atoms in the conventional cell
Cell: a = 2.704 Å, b = 2.725 Å, c = 16.580 Å, α = 90.12 °, β = 93.86 °, γ = 90.06 °
Ge ×1; neighbours 6 Ge at 2.70–2.73 Å
Ge ×1; neighbours 6 Ge at 2.70–2.73 Å
H ×1; neighbours 1 H at 0.74 Å
H ×1; neighbours 1 H at 0.74 Å
H ×1; neighbours 1 H at 0.74 Å
H ×1; neighbours 1 H at 0.74 Å
H ×1; neighbours 1 H at 0.74 Å
H ×1; neighbours 1 H at 0.74 Å
H ×1; neighbours 1 H at 0.74 Å
H ×1; neighbours 1 H at 0.74 Å
Volume 61.0 Å³ per formula unit, formation energy 0.56 eV per formula unit